Crystal structures (computed, from a machine-learned potential, ±0.05 eV per atom)

MgCd4Cu4H4As4O20
Space group P1 (No. 1), 37 atoms in the conventional cell
Cell: a = 6.101 Å, b = 7.681 Å, c = 9.209 Å, α = 84.67 °, β = 88.03 °, γ = 85.17 °
Mg ×1 at 0.5816 0.7765 0.4760; neighbours 4 O at 1.97–2.03 Å
Cd ×1 at 0.2330 0.5903 0.2901; neighbours 5 O at 2.21–2.36 Å
Cd ×1 at 0.3945 0.1226 0.1638; neighbours 6 O at 2.19–2.57 Å
Cd ×1 at 0.7705 0.3752 0.6883; neighbours 7 O at 2.24–2.56 Å
Cd ×1 at 0.7094 0.9423 0.8333; neighbours 6 O at 2.26–2.48 Å
Cu ×1 at 0.5098 0.5061 0.9828; neighbours 3 O at 1.88–2.42 Å
Cu ×1 at 0.0078 0.9845 0.4858; neighbours 5 O at 1.92–2.40 Å
Cu ×1 at 0.0081 0.5033 0.9882; neighbours 6 O at 1.90–2.43 Å
Cu ×1 at 0.3826 0.1692 0.5369; neighbours 3 O at 1.92–2.24 Å
As ×1 at 0.2453 0.5938 0.6344; neighbours 4 O at 1.67–1.73 Å
As ×1 at 0.2398 0.1281 0.8523; neighbours 4 O at 1.68–1.73 Å
As ×1 at 0.7486 0.3739 0.3499; neighbours 4 O at 1.68–1.71 Å
As ×1 at 0.7815 0.8529 0.1575; neighbours 4 O at 1.67–1.71 Å
H ×1 at 0.2479 0.7441 0.0097; neighbours 1 O at 0.98 Å
H ×1 at 0.1334 0.2296 0.3452; neighbours 1 O at 0.98 Å
H ×1 at 0.7863 0.2638 0.9864; neighbours 1 O at 0.97 Å
H ×1 at 0.8681 0.7512 0.6490; neighbours 1 O at 0.99 Å
O ×1 at 0.5208 0.3723 0.2526; neighbours 1 As at 1.68 Å, 2 Cd at 2.35 Å
O ×1 at 0.9892 0.8287 0.2724; neighbours 1 As at 1.67 Å, 1 Cd at 2.26 Å, 1 Cu at 2.40 Å
O ×1 at 0.0160 0.5888 0.7403; neighbours 1 As at 1.68 Å, 1 Cu at 2.32 Å, 1 Cd at 2.40 Å
O ×1 at 0.4630 0.1687 0.7377; neighbours 1 As at 1.73 Å, 1 Cu at 1.93 Å, 2 Cd at 2.33–2.56 Å
O ×1 at 0.4812 0.5830 0.7225; neighbours 1 As at 1.67 Å, 1 Cd at 2.31 Å, 1 Cu at 2.42 Å
O ×1 at 0.0083 0.1186 0.7599; neighbours 1 As at 1.68 Å, 2 Cd at 2.40 Å
O ×1 at 0.9749 0.3961 0.2437; neighbours 1 As at 1.68 Å, 1 Cd at 2.33 Å, 1 Cu at 2.43 Å
O ×1 at 0.5464 0.8325 0.2619; neighbours 1 As at 1.71 Å, 1 Mg at 1.99 Å, 1 Cd at 2.44 Å
O ×1 at 0.2327 0.4460 0.5121; neighbours 1 As at 1.68 Å, 1 Cd at 2.23 Å, 1 Cu at 2.24 Å
O ×1 at 0.3357 0.9426 0.9484; neighbours 1 As at 1.68 Å, 2 Cd at 2.48–2.57 Å
O ×1 at 0.7178 0.5351 0.4640; neighbours 1 As at 1.69 Å, 1 Mg at 1.98 Å, 1 Cd at 2.32 Å
O ×1 at 0.7387 0.0566 0.0701; neighbours 1 As at 1.70 Å, 2 Cd at 2.28–2.44 Å
O ×1 at 0.2547 0.7892 0.5252; neighbours 1 As at 1.73 Å, 1 Mg at 2.03 Å, 1 Cu at 2.05 Å
O ×1 at 0.2151 0.2777 0.9772; neighbours 1 As at 1.69 Å, 1 Cu at 2.06 Å, 1 Cd at 2.26 Å
O ×1 at 0.7775 0.1909 0.4708; neighbours 1 As at 1.71 Å, 1 Cu at 2.03 Å, 1 Cd at 2.56 Å
O ×1 at 0.8029 0.7275 0.0144; neighbours 1 As at 1.70 Å, 1 Cu at 2.07 Å, 1 Cd at 2.29 Å
O ×1 at 0.2462 0.6212 0.0490; neighbours 1 H at 0.98 Å, 2 Cu at 1.88–1.90 Å, 1 Cd at 2.21 Å
O ×1 at 0.2180 0.1183 0.3744; neighbours 1 H at 0.98 Å, 2 Cu at 1.92 Å, 1 Cd at 2.19 Å
O ×1 at 0.7731 0.3786 0.9316; neighbours 1 H at 0.97 Å, 2 Cu at 1.88–1.90 Å, 1 Cd at 2.24 Å
O ×1 at 0.7898 0.8613 0.6068; neighbours 1 H at 0.99 Å, 1 Cu at 1.95 Å, 1 Mg at 1.97 Å, 1 Cd at 2.26 Å
Volume 428.0 Å³ per formula unit, formation energy -50.97 eV per formula unit

MgCd4Cu4H4As4O20
Space group P1 (No. 1), 37 atoms in the conventional cell
Cell: a = 5.720 Å, b = 8.037 Å, c = 9.650 Å, α = 97.89 °, β = 92.41 °, γ = 93.14 °
Mg ×1 at 0.1393 0.8023 0.8817; neighbours 5 O at 1.96–2.17 Å
Cd ×1 at 0.8248 0.3306 0.3014; neighbours 5 O at 2.18–2.48 Å
Cd ×1 at 0.7294 0.8823 0.1968; neighbours 6 O at 2.21–2.39 Å
Cd ×1 at 0.3628 0.5767 0.6083; neighbours 6 O at 2.21–2.61 Å
Cd ×1 at 0.3293 0.2542 0.8380; neighbours 5 O at 2.24–2.54 Å
Cu ×1 at 0.5099 0.4940 0.0409; neighbours 4 O at 1.89–2.39 Å
Cu ×1 at 0.0044 0.9764 0.5429; neighbours 5 O at 1.88–2.18 Å
Cu ×1 at 0.9918 0.4800 0.0174; neighbours 4 O at 1.87–2.41 Å
Cu ×1 at 0.5010 0.0034 0.5029; neighbours 4 O at 1.89–2.00 Å
As ×1 at 0.7948 0.3742 0.6290; neighbours 4 O at 1.68–1.71 Å
As ×1 at 0.6862 0.9050 0.8343; neighbours 4 O at 1.66–1.71 Å
As ×1 at 0.2176 0.6609 0.3230; neighbours 4 O at 1.66–1.75 Å
As ×1 at 0.2691 0.1046 0.1613; neighbours 4 O at 1.67–1.71 Å
H ×1 at 0.7283 0.2451 0.0188; neighbours 1 O at 0.98 Å
H ×1 at 0.7246 0.7445 0.4357; neighbours 1 O at 0.97 Å
H ×1 at 0.2801 0.6908 0.0509; neighbours 1 O at 0.98 Å
H ×1 at 0.2384 0.2290 0.5738; neighbours 1 O at 0.97 Å
O ×1 at 0.4606 0.6712 0.2341; neighbours 1 As at 1.67 Å, 1 Cu at 2.22 Å, 1 Cd at 2.30 Å
O ×1 at 0.0263 0.0946 0.2563; neighbours 1 As at 1.70 Å, 2 Cd at 2.27–2.34 Å
O ×1 at 0.0680 0.4234 0.6993; neighbours 1 As at 1.68 Å, 2 Cd at 2.31–2.54 Å
O ×1 at 0.4304 0.8092 0.7594; neighbours 1 As at 1.70 Å, 1 Mg at 2.08 Å, 1 Cd at 2.21 Å
O ×1 at 0.5826 0.4242 0.7400; neighbours 1 As at 1.68 Å, 2 Cd at 2.26 Å
O ×1 at 0.9198 0.8712 0.7320; neighbours 1 As at 1.71 Å, 1 Mg at 2.03 Å, 1 Cu at 2.18 Å
O ×1 at 0.9714 0.6691 0.2278; neighbours 1 As at 1.66 Å, 1 Cd at 2.30 Å, 1 Cu at 2.37 Å
O ×1 at 0.5099 0.1187 0.2740; neighbours 1 As at 1.71 Å, 2 Cd at 2.39 Å
O ×1 at 0.7210 0.4824 0.4960; neighbours 1 As at 1.70 Å, 2 Cd at 2.22–2.47 Å
O ×1 at 0.6458 0.1095 0.8687; neighbours 1 As at 1.66 Å, 1 Cd at 2.24 Å
O ×1 at 0.1977 0.4821 0.3978; neighbours 1 As at 1.70 Å, 2 Cd at 2.22–2.48 Å
O ×1 at 0.2996 0.9286 0.0511; neighbours 1 As at 1.67 Å, 1 Mg at 1.96 Å
O ×1 at 0.7776 0.1667 0.5577; neighbours 1 As at 1.71 Å, 2 Cu at 2.00–2.05 Å
O ×1 at 0.7993 0.8224 0.9725; neighbours 1 As at 1.69 Å, 1 Mg at 2.17 Å, 1 Cd at 2.21 Å
O ×1 at 0.2503 0.8184 0.4675; neighbours 1 As at 1.75 Å, 2 Cu at 1.99–2.04 Å, 1 Cd at 2.61 Å
O ×1 at 0.2435 0.2606 0.0625; neighbours 1 As at 1.68 Å, 1 Cd at 2.24 Å, 2 Cu at 2.39–2.41 Å
O ×1 at 0.7484 0.3518 0.0819; neighbours 1 H at 0.98 Å, 2 Cu at 1.87–1.89 Å, 1 Cd at 2.18 Å
O ×1 at 0.7427 0.8652 0.4384; neighbours 1 H at 0.97 Å, 2 Cu at 1.88 Å, 1 Cd at 2.35 Å
O ×1 at 0.2511 0.6083 0.9666; neighbours 1 H at 0.98 Å, 2 Cu at 1.88–1.95 Å, 1 Mg at 1.98 Å
O ×1 at 0.2722 0.1254 0.6090; neighbours 1 H at 0.97 Å, 2 Cu at 1.92 Å, 1 Cd at 2.31 Å
Volume 438.2 Å³ per formula unit, formation energy -50.20 eV per formula unit

CdHAs2F13
Space group P2_1/c (No. 14), 68 atoms in the conventional cell
Cell: a = 9.313 Å, b = 9.253 Å, c = 10.494 Å, β = 104.22 °
Cd ×4 at 0.2571 0.1727 0.0093; neighbours 7 F at 2.24–2.37 Å
As ×4 at 0.0056 0.8711 0.7999; neighbours 6 F at 1.68–1.76 Å
As ×4 at 0.5104 0.1658 0.8219; neighbours 6 F at 1.68–1.76 Å
H ×4 at 0.1938 0.4726 0.0893; neighbours 1 F at 0.93 Å
F ×4 at 0.0542 0.9671 0.6775; neighbours 1 As at 1.71 Å
F ×4 at 0.1516 0.7599 0.8181; neighbours 1 As at 1.68 Å
F ×4 at 0.9505 0.7746 0.9248; neighbours 1 As at 1.76 Å, 1 Cd at 2.26 Å
F ×4 at 0.8540 0.9768 0.7919; neighbours 1 As at 1.70 Å
F ×4 at 0.8966 0.7542 0.6854; neighbours 1 As at 1.74 Å, 1 Cd at 2.31 Å
F ×4 at 0.1077 0.9854 0.9206; neighbours 1 As at 1.74 Å, 1 Cd at 2.27 Å
F ×4 at 0.5472 0.0795 0.6928; neighbours 1 As at 1.68 Å
F ×4 at 0.6571 0.2773 0.8436; neighbours 1 As at 1.68 Å
F ×4 at 0.4616 0.2518 0.9553; neighbours 1 As at 1.76 Å, 1 Cd at 2.24 Å
F ×4 at 0.3527 0.0633 0.8143; neighbours 1 As at 1.73 Å
F ×4 at 0.6121 0.0407 0.9319; neighbours 1 As at 1.74 Å, 1 Cd at 2.32 Å
F ×4 at 0.3979 0.2911 0.7175; neighbours 1 As at 1.75 Å, 1 Cd at 2.28 Å
F ×4 at 0.2419 0.4262 0.0324; neighbours 1 H at 0.93 Å, 1 Cd at 2.37 Å
Volume 219.2 Å³ per formula unit, formation energy -38.12 eV per formula unit

CdAs2S2O4F12
Space group Fdd2 (No. 43), 168 atoms in the conventional cell
Cell: a = 15.288 Å, b = 18.058 Å, c = 8.586 Å
Cd ×8 at 0.7500 0.7500 0.6171; neighbours 2 O at 2.23 Å, 4 F at 2.25–2.28 Å
As ×16 at 0.8363 0.9430 0.7088; neighbours 6 F at 1.70–1.76 Å
S ×16 at 0.9161 0.6413 0.4425; neighbours 2 O at 1.42–1.45 Å
O ×16 at 0.5994 0.5521 0.2121; neighbours 1 S at 1.45 Å, 1 Cd at 2.23 Å
O ×16 at 0.5670 0.9050 0.5732; neighbours 1 S at 1.42 Å
F ×16 at 0.9126 0.5966 0.9250; neighbours 1 As at 1.76 Å, 1 Cd at 2.25 Å
F ×16 at 0.8364 0.5373 0.2335; neighbours 1 As at 1.72 Å
F ×16 at 0.8366 0.7018 0.8078; neighbours 1 As at 1.76 Å, 1 Cd at 2.28 Å
F ×16 at 0.5789 0.5669 0.8353; neighbours 1 As at 1.70 Å
F ×16 at 0.5052 0.8001 0.8227; neighbours 1 As at 1.71 Å
F ×16 at 0.7379 0.5689 0.8537; neighbours 1 As at 1.70 Å
Volume 296.3 Å³ per formula unit, formation energy -42.03 eV per formula unit

Cd2GeAs4
Space group Pnma (No. 62), 28 atoms in the conventional cell
Cell: a = 7.165 Å, b = 7.427 Å, c = 12.606 Å
Cd ×8 at 0.5920 0.9761 0.8701; neighbours 4 As at 2.65–2.71 Å, 2 Cd at 3.36–3.55 Å
Ge ×4 at 0.9200 0.7500 0.0827; neighbours 4 As at 2.42–2.46 Å
As ×4 at 0.4087 0.2500 0.9610; neighbours 1 Ge at 2.42 Å, 4 Cd at 2.68–2.71 Å
As ×8 at 0.4551 0.5132 0.6750; neighbours 1 As at 2.44 Å, 1 Ge at 2.44 Å, 2 Cd at 2.65 Å
As ×4 at 0.6169 0.7500 0.5771; neighbours 2 As at 2.44 Å, 1 Ge at 2.46 Å
Volume 167.7 Å³ per formula unit, formation energy -0.82 eV per formula unit

CdGeAs2
Space group I-42d (No. 122), 16 atoms in the conventional cell
Cell: a = 5.927 Å, c = 11.236 Å
Cd ×4 at 0.0000 0.5000 0.7500; neighbours 4 As at 2.62 Å
Ge ×4 at 0.5000 0.5000 0.5000; neighbours 4 As at 2.43 Å
As ×8 at 0.7228 0.2500 0.6250; neighbours 2 Ge at 2.43 Å, 2 Cd at 2.62 Å
Volume 98.7 Å³ per formula unit, formation energy -0.49 eV per formula unit

CdGeAsP
Space group I2_12_12_1 (No. 24), 16 atoms in the conventional cell
Cell: a = 5.785 Å, b = 5.856 Å, c = 11.017 Å
Cd ×4 at 0.0000 0.2500 0.1173; neighbours 2 P at 2.56 Å, 2 As at 2.61 Å
Ge ×4 at 0.5000 0.7500 0.1218; neighbours 2 P at 2.34 Å, 2 As at 2.42 Å
As ×4 at 0.7257 0.5000 0.2500; neighbours 2 Ge at 2.42 Å, 2 Cd at 2.61 Å
P ×4 at 0.2500 0.4647 0.5000; neighbours 2 Ge at 2.34 Å, 2 Cd at 2.56 Å
Volume 93.3 Å³ per formula unit, formation energy -0.50 eV per formula unit

Cd2HAsO5
Space group P2_1/c (No. 14), 144 atoms in the conventional cell
Cell: a = 10.532 Å, b = 14.064 Å, c = 13.057 Å, β = 108.54 °
Cd ×4 at 0.8111 0.0196 0.3092; neighbours 5 O at 2.19–2.28 Å
Cd ×4 at 0.7883 0.5043 0.3018; neighbours 6 O at 2.26–2.40 Å
Cd ×4 at 0.7078 0.7468 0.1991; neighbours 6 O at 2.24–2.39 Å
Cd ×4 at 0.6936 0.2324 0.1844; neighbours 5 O at 2.19–2.31 Å
Cd ×4 at 0.5309 0.4285 0.4015; neighbours 6 O at 2.25–2.33 Å
Cd ×4 at 0.5552 0.9244 0.4156; neighbours 5 O at 2.19–2.30 Å
Cd ×4 at 0.9676 0.8255 0.1081; neighbours 6 O at 2.24–2.38 Å
Cd ×4 at 0.9543 0.3226 0.0762; neighbours 5 O at 2.19–2.28 Å
As ×4 at 0.6209 0.6755 0.4234; neighbours 4 O at 1.68–1.69 Å
As ×4 at 0.6164 0.1736 0.4237; neighbours 4 O at 1.68 Å
As ×4 at 0.8864 0.0783 0.0753; neighbours 4 O at 1.68–1.69 Å
As ×4 at 0.8794 0.5741 0.0758; neighbours 4 O at 1.68–1.69 Å
H ×4 at 0.5387 0.5363 0.2414; neighbours 1 O at 0.97 Å
H ×4 at 0.7738 0.3342 0.3571; neighbours 1 O at 0.97 Å
H ×4 at 0.9645 0.7134 0.2639; neighbours 1 O at 0.97 Å
H ×4 at 0.7266 0.9142 0.1372; neighbours 1 O at 0.97 Å
O ×4 at 0.5293 0.0826 0.4506; neighbours 1 As at 1.68 Å, 2 Cd at 2.20–2.30 Å
O ×4 at 0.5173 0.5892 0.4396; neighbours 1 As at 1.69 Å, 2 Cd at 2.30–2.33 Å
O ×4 at 0.9891 0.6609 0.0731; neighbours 1 As at 1.69 Å, 2 Cd at 2.22–2.38 Å
O ×4 at 0.9766 0.1653 0.0434; neighbours 1 As at 1.68 Å, 2 Cd at 2.24–2.28 Å
O ×4 at 0.7572 0.4547 0.4681; neighbours 1 As at 1.68 Å, 2 Cd at 2.29–2.40 Å
O ×4 at 0.7717 0.9434 0.4503; neighbours 1 As at 1.69 Å, 2 Cd at 2.20–2.28 Å
O ×4 at 0.7419 0.7980 0.0389; neighbours 1 As at 1.68 Å, 2 Cd at 2.29–2.35 Å
O ×4 at 0.7386 0.2947 0.0374; neighbours 1 As at 1.69 Å, 2 Cd at 2.20–2.29 Å
O ×4 at 0.6886 0.6471 0.3268; neighbours 1 As at 1.68 Å, 2 Cd at 2.24–2.34 Å
O ×4 at 0.6801 0.1397 0.3263; neighbours 1 As at 1.69 Å, 2 Cd at 2.24–2.31 Å
O ×4 at 0.8354 0.1175 0.1786; neighbours 1 As at 1.69 Å, 2 Cd at 2.22–2.27 Å
O ×4 at 0.7945 0.5982 0.1616; neighbours 1 As at 1.68 Å, 2 Cd at 2.28–2.39 Å
O ×4 at 0.5203 0.7712 0.3799; neighbours 1 As at 1.69 Å, 2 Cd at 2.21 Å
O ×4 at 0.5149 0.2671 0.3794; neighbours 1 As at 1.68 Å, 2 Cd at 2.26–2.29 Å
O ×4 at 0.9749 0.4762 0.1178; neighbours 1 As at 1.69 Å, 2 Cd at 2.22 Å
O ×4 at 0.9884 0.9854 0.1237; neighbours 1 As at 1.68 Å, 2 Cd at 2.26 Å
O ×4 at 0.5649 0.4701 0.2461; neighbours 1 H at 0.97 Å, 3 Cd at 2.19–2.28 Å
O ×4 at 0.8077 0.3407 0.2969; neighbours 1 H at 0.97 Å, 3 Cd at 2.19–2.31 Å
O ×4 at 0.9307 0.7778 0.2598; neighbours 1 H at 0.97 Å, 3 Cd at 2.19–2.27 Å
O ×4 at 0.6917 0.9131 0.1972; neighbours 1 H at 0.97 Å, 3 Cd at 2.19–2.34 Å
Volume 114.6 Å³ per formula unit, formation energy -13.38 eV per formula unit